# Relaxed crystal structures (calculated, ±0.7 kcal/mol per atom)

Sb2POF13
Space group P2_1/c (No. 14), 68 atoms in the conventional cell
Cell: a = 7.162 Å, b = 14.477 Å, c = 10.017 Å, β = 96.21 °
Sb ×4 at 0.6450 0.2564 0.4692; neighbours 5 F at 1.84–2.00 Å, 1 O at 2.02 Å
Sb ×4 at 0.7126 0.5608 0.7060; neighbours 6 F at 1.85–2.06 Å
P ×4 at 0.7357 0.8702 0.6562; neighbours 1 O at 1.47 Å, 3 F at 1.49 Å
O ×4 at 0.4435 0.3207 0.8661; neighbours 1 P at 1.47 Å, 1 Sb at 2.02 Å
F ×4 at 0.5293 0.7258 0.4103; neighbours 1 Sb at 1.85 Å
F ×4 at 0.0840 0.9930 0.7173; neighbours 1 Sb at 1.85 Å
F ×4 at 0.8254 0.6396 0.2964; neighbours 1 P at 1.49 Å
F ×4 at 0.4820 0.6369 0.6302; neighbours 2 Sb at 2.00–2.06 Å
F ×4 at 0.3770 0.4180 0.1285; neighbours 1 Sb at 1.87 Å
F ×4 at 0.1209 0.3388 0.9315; neighbours 1 P at 1.49 Å
F ×4 at 0.5488 0.0387 0.1808; neighbours 1 Sb at 1.86 Å
F ×4 at 0.8323 0.8248 0.2212; neighbours 1 Sb at 1.86 Å
F ×4 at 0.1832 0.8391 0.9496; neighbours 1 Sb at 1.84 Å
F ×4 at 0.2298 0.7444 0.1814; neighbours 1 Sb at 1.84 Å
F ×4 at 0.7147 0.9714 0.6324; neighbours 1 P at 1.49 Å
F ×4 at 0.2305 0.0510 0.9688; neighbours 1 Sb at 1.85 Å
F ×4 at 0.2507 0.8489 0.4507; neighbours 1 Sb at 1.84 Å
Volume 258.2 Å³ per formula unit, formation energy -969 kcal/mol

La7Mo7O30
Space group R-3 (No. 148), 132 atoms in the conventional cell
Cell: a = 16.943 Å, c = 6.818 Å
La ×18 at 0.1164 0.6522 0.9978; neighbours 11 O at 2.45–3.35 Å
La ×3 at 0.3333 0.6667 0.6667; neighbours 12 O at 2.59–2.66 Å
Mo ×18 at 0.9899 0.1874 0.1699; neighbours 6 O at 1.78–2.22 Å
Mo ×3 at 0.0000 0.0000 0.5000; neighbours 6 O at 2.07 Å
O ×18 at 0.2255 0.5938 0.9768; neighbours 2 Mo at 2.07–2.08 Å, 3 La at 2.50–3.26 Å
O ×18 at 0.0731 0.2809 0.3089; neighbours 1 Mo at 1.78 Å, 3 La at 2.53–2.89 Å
O ×18 at 0.2175 0.7231 0.7071; neighbours 2 Mo at 1.92–2.22 Å, 3 La at 2.50–3.35 Å
O ×18 at 0.8119 0.5760 0.9745; neighbours 1 Mo at 1.82 Å, 2 La at 2.45 Å
O ×18 at 0.9126 0.6253 0.3318; neighbours 1 Mo at 1.81 Å, 2 La at 2.52–2.54 Å
Volume 565.0 Å³ per formula unit, formation energy -2884 kcal/mol

# Relaxed crystal structures (±0.05 eV/atom)

Mg14NiSiO16
Space group Pmm2 (No. 25), 32 atoms in the conventional cell
Cell: a = 8.314 Å, b = 8.494 Å, c = 4.231 Å
Mg ×1 at 0.5000 0.5000 0.9997; neighbours 6 O at 1.98–2.19 Å
Mg ×1 at 0.5000 0.0000 0.9969; neighbours 6 O at 2.06–2.25 Å
Mg ×2 at 0.0000 0.7383 0.4984; neighbours 6 O at 2.03–2.31 Å
Mg ×2 at 0.5000 0.7477 0.5008; neighbours 6 O at 2.10–2.14 Å
Mg ×2 at 0.2459 0.5000 0.4991; neighbours 6 O at 2.05–2.15 Å
Mg ×2 at 0.2507 0.0000 0.4942; neighbours 6 O at 2.07–2.14 Å
Mg ×4 at 0.2468 0.7424 0.0016; neighbours 6 O at 2.06–2.19 Å
Si ×1 at 0.0000 0.0000 0.9526; neighbours 5 O at 1.67–1.91 Å
Ni ×1 at 0.0000 0.5000 0.9714; neighbours 4 O at 2.09–2.18 Å
O ×2 at 0.2619 0.5000 0.0005; neighbours 5 Mg at 1.98–2.13 Å, 1 Ni at 2.18 Å
O ×2 at 0.2291 0.0000 0.9975; neighbours 1 Si at 1.91 Å, 5 Mg at 2.11–2.25 Å
O ×4 at 0.2477 0.7528 0.5020; neighbours 6 Mg at 2.06–2.15 Å
O ×1 at 0.0000 0.5000 0.4763; neighbours 4 Mg at 2.03–2.05 Å, 2 Ni at 2.09–2.14 Å
O ×1 at 0.0000 0.0000 0.5566; neighbours 1 Si at 1.68 Å, 4 Mg at 2.10–2.24 Å
O ×1 at 0.5000 0.5000 0.5001; neighbours 6 Mg at 2.10 Å
O ×1 at 0.5000 0.0000 0.4974; neighbours 6 Mg at 2.07–2.14 Å
O ×2 at 0.0000 0.8066 0.0260; neighbours 1 Si at 1.67 Å, 4 Mg at 2.08–2.31 Å
O ×2 at 0.5000 0.7580 0.0007; neighbours 6 Mg at 2.06–2.19 Å
Volume 298.8 Å³ per formula unit, formation energy -2.849 eV/atom

Dy2AgIn
Space group P4/mmm (No. 123), 4 atoms in the conventional cell
Cell: a = 3.555 Å, c = 7.723 Å
Dy ×2 at 0.0000 0.0000 0.7633; neighbours 4 Ag at 3.11 Å, 4 In at 3.23 Å, 6 Dy at 3.55–4.07 Å
In ×1 at 0.5000 0.5000 0.5000; neighbours 8 Dy at 3.23 Å
Ag ×1 at 0.5000 0.5000 0.0000; neighbours 8 Dy at 3.11 Å, 4 Ag at 3.55 Å
Volume 97.6 Å³ per formula unit, formation energy -0.463 eV/atom
Same arrangement of atoms: Yb2PdAg

MgCu4In
Space group F-43m (No. 216), 24 atoms in the conventional cell
Cell: a = 7.005 Å
Mg ×4 at 0.0000 0.5000 0.0000; neighbours 12 Cu at 2.90 Å, 4 In at 3.03 Å
In ×4 at 0.7500 0.7500 0.7500; neighbours 12 Cu at 2.90 Å, 4 Mg at 3.03 Å
Cu ×16 at 0.8747 0.6253 0.3747; neighbours 6 Cu at 2.47 Å, 3 Mg at 2.90 Å, 3 In at 2.90 Å
Volume 86.0 Å³ per formula unit, formation energy -0.133 eV/atom
Same arrangement of atoms: ZrNbCo4, DyHoAl4, TbPt4In, ZrW4Al